## Crystal structure (calculated, ±0.05 eV per atom)

Y3Si6N11
Space group P4bm (No. 100), 40 atoms in the conventional cell
Cell: a = 9.865 Å, c = 4.831 Å
Y ×4 at 0.8177 0.3177 0.9901
Y ×2 at 0.0000 0.0000 0.9733
Si ×8 at 0.9204 0.7916 0.5325
Si ×4 at 0.3809 0.8809 0.0441
N ×8 at 0.8185 0.9204 0.6552
N ×8 at 0.9212 0.7770 0.1768
N ×4 at 0.3482 0.8482 0.6955
N ×2 at 0.0000 0.5000 0.0779
Volume 235.1 Å³ per formula unit, formation energy -29.65 eV per formula unit
Same arrangement of atoms: Sm3Si6N11, Sc3Si6N11, Nd3Si6N11, Pr3Si6N11